Crystal structures (calculated, ±0.05 eV/atom)

ScTi2Ga4
Space group I4/mmm (No. 139), 14 atoms in the conventional cell
Cell: a = 6.572 Å, c = 5.459 Å
Sc ×2 at 0.5000 0.5000 0.5000; neighbours 12 Ga at 2.79–3.30 Å, 8 Ti at 3.56 Å
Ti ×4 at 0.0000 0.5000 0.2500; neighbours 2 Ti at 2.73 Å, 8 Ga at 2.73 Å, 4 Sc at 3.56 Å
Ga ×8 at 0.7998 0.7998 0.5000; neighbours 4 Ga at 2.63–2.88 Å, 4 Ti at 2.73 Å, 3 Sc at 2.79–3.30 Å
Volume 117.9 Å³ per formula unit, formation energy -0.560 eV/atom

Sc2TlGa
Space group I4/mmm (No. 139), 8 atoms in the conventional cell
Cell: a = 4.489 Å, c = 8.124 Å
Sc ×4 at 0.5000 0.0000 0.7500; neighbours 4 Ga at 3.03 Å, 4 Tl at 3.03 Å, 6 Sc at 3.17–4.06 Å
Tl ×2 at 0.5000 0.5000 0.0000; neighbours 8 Sc at 3.03 Å, 4 Ga at 3.17 Å
Ga ×2 at 0.5000 0.5000 0.5000; neighbours 8 Sc at 3.03 Å, 4 Tl at 3.17 Å
Volume 81.9 Å³ per formula unit, formation energy -0.479 eV/atom

GaSe
Space group P-6m2 (No. 187), 8 atoms in the conventional cell
Cell: a = 3.750 Å, c = 15.921 Å
Ga ×2 at 0.6667 0.3333 0.5766; neighbours 1 Ga at 2.44 Å, 3 Se at 2.45 Å
Ga ×2 at 0.3333 0.6667 0.9234; neighbours 1 Ga at 2.44 Å, 3 Se at 2.46 Å
Se ×2 at 0.3333 0.6667 0.3507; neighbours 3 Ga at 2.45 Å
Se ×2 at 0.0000 0.0000 0.1494; neighbours 3 Ga at 2.46 Å
Volume 48.5 Å³ per formula unit, formation energy -0.710 eV/atom